Relaxed crystal structures (computed, from a machine-learned potential, ±0.7 kcal/mol per atom)

Na3Zn8Nb4P3S15O72
Space group P1 (No. 1), 105 atoms in the conventional cell
Cell: a = 8.446 Å, b = 8.447 Å, c = 22.275 Å, α = 90.39 °, β = 90.01 °, γ = 119.96 °
Na: neighbours 6 to 7 O at 2.34–3.05 Å
Nb: neighbours 6 O at 1.88–2.03 Å
Zn: neighbours 6 O at 1.95–2.17 Å
P: neighbours 4 O at 1.48–1.59 Å
S: neighbours 4 O at 1.43–1.56 Å
O: neighbours 0 to 1 S at 1.43–1.56 Å, 0 to 1 Zn at 1.95–2.17 Å, 0 to 1 Na at 2.34–3.05 Å, 0 to 1 Nb at 1.88–2.03 Å, 0 to 1 P at 1.48–1.59 Å
Volume 1376.9 Å³ per formula unit, formation energy -4626 kcal/mol

NaZn2Nb2P3S3O24
Space group P1 (No. 1), 105 atoms in the conventional cell
Cell: a = 8.560 Å, b = 8.570 Å, c = 22.149 Å, α = 90.24 °, β = 90.21 °, γ = 119.85 °
Na: neighbours 5 to 6 O at 2.29–2.90 Å
Nb: neighbours 6 O at 1.85–2.11 Å
Zn: neighbours 6 O at 1.91–2.23 Å
P: neighbours 4 O at 1.47–1.63 Å
S: neighbours 4 O at 1.42–1.54 Å
O: neighbours 0 to 1 P at 1.47–1.63 Å, 0 to 1 Nb at 1.85–2.11 Å, 0 to 1 Na at 2.29–2.90 Å, 0 to 1 S at 1.42–1.54 Å, 0 to 1 Zn at 1.91–2.23 Å
Volume 469.7 Å³ per formula unit, formation energy -1742 kcal/mol

Na15Zn8Nb4P15S3O72
Space group P1 (No. 1), 117 atoms in the conventional cell
Cell: a = 8.741 Å, b = 8.755 Å, c = 21.724 Å, α = 88.41 °, β = 89.00 °, γ = 60.29 °
Na: neighbours 5 to 9 O at 2.22–3.01 Å
Nb: neighbours 6 O at 1.89–2.07 Å
Zn: neighbours 4 to 6 O at 1.94–2.30 Å
P: neighbours 4 O at 1.48–1.63 Å
S: neighbours 4 O at 1.45–1.51 Å
O: neighbours 0 to 1 P at 1.48–1.63 Å, 0 to 1 Zn at 1.94–2.30 Å, 0 to 1 S at 1.45–1.51 Å, 0 to 3 Na at 2.22–3.01 Å, 0 to 1 Nb at 1.89–2.07 Å
Volume 1443.3 Å³ per formula unit, formation energy -6471 kcal/mol


Relaxed crystal structures (±0.03 eV per atom)

Na2Sc3Nb5P12O48
Space group P1 (No. 1), 210 atoms in the conventional cell
Cell: a = 8.677 Å, b = 15.044 Å, c = 22.199 Å, α = 89.95 °, β = 89.95 °, γ = 89.98 °
Na: neighbours 6 O at 2.33–2.80 Å
Sc: neighbours 6 O at 2.00–2.11 Å
Nb: neighbours 6 O at 1.87–2.05 Å
P: neighbours 4 O at 1.48–1.61 Å
O: neighbours 1 P at 1.48–1.61 Å, 0 to 1 Sc at 2.00–2.11 Å, 0 to 1 Nb at 1.87–2.05 Å, 0 to 1 Na at 2.33–2.80 Å
Volume 965.9 Å³ per formula unit, formation energy -197.32 eV per formula unit

---

Na6Sc5Nb3P12O48
Space group P1 (No. 1), 222 atoms in the conventional cell
Cell: a = 8.743 Å, b = 15.164 Å, c = 22.223 Å, α = 89.79 °, β = 89.94 °, γ = 89.91 °
Na: neighbours 5 to 9 O at 2.29–3.04 Å
Sc: neighbours 6 O at 1.97–2.21 Å
Nb: neighbours 6 O at 1.91–2.01 Å
P: neighbours 4 O at 1.49–1.60 Å
O: neighbours 1 P at 1.49–1.60 Å, 0 to 1 Nb at 1.91–2.01 Å, 0 to 3 Na at 2.29–3.04 Å, 0 to 1 Sc at 1.97–2.21 Å
Volume 982.1 Å³ per formula unit, formation energy -214.79 eV per formula unit

---

Na10Sc7NbP12O48
Space group P1 (No. 1), 234 atoms in the conventional cell
Cell: a = 8.881 Å, b = 15.358 Å, c = 21.863 Å, α = 89.92 °, β = 89.98 °, γ = 89.95 °
Na: neighbours 6 to 10 O at 2.32–3.05 Å
Sc: neighbours 6 O at 1.99–2.17 Å
Nb: neighbours 6 O at 1.92–2.01 Å
P: neighbours 4 O at 1.50–1.58 Å
O: neighbours 1 P at 1.50–1.58 Å, 0 to 1 Nb at 1.92–2.01 Å, 0 to 1 Sc at 1.99–2.17 Å, 0 to 3 Na at 2.32–3.05 Å
Volume 994.0 Å³ per formula unit, formation energy -231.87 eV per formula unit

---

NaScNb3SiP5O24
Space group P1 (No. 1), 105 atoms in the conventional cell
Cell: a = 8.685 Å, b = 8.689 Å, c = 22.239 Å, α = 89.77 °, β = 89.93 °, γ = 60.05 °
Na: neighbours 6 O at 2.34–2.70 Å
Sc: neighbours 6 O at 1.98–2.13 Å
Nb: neighbours 6 O at 1.86–2.06 Å
Si: neighbours 4 O at 1.56–1.64 Å
P: neighbours 4 O at 1.49–1.57 Å
O: neighbours 0 to 1 P at 1.49–1.57 Å, 0 to 1 Nb at 1.86–2.06 Å, 0 to 1 Si at 1.56–1.64 Å, 0 to 1 Sc at 1.98–2.13 Å, 0 to 1 Na at 2.34–2.70 Å
Volume 484.7 Å³ per formula unit, formation energy -98.72 eV per formula unit